# Relaxed crystal structures (computed, machine-learned potential, ±0.7 kcal/mol per atom)

### MgMoW3Te4Se2S2
Space group R3m (No. 160), 39 atoms in the conventional cell
Cell: a = 3.353 Å, c = 88.537 Å
Mg ×3 at 0.3333 0.6667 0.1578; neighbours 2 Te at 3.12 Å, 6 Mg at 3.35 Å
Te ×3 at 0.3333 0.6667 0.1224; neighbours 3 W at 2.69 Å, 1 Mg at 3.13 Å
Te ×3 at 0.3333 0.6667 0.1930; neighbours 3 W at 2.69 Å, 1 Mg at 3.12 Å
Te ×3 at 0.6667 0.3333 0.9019; neighbours 3 W at 2.70 Å
Te ×3 at 0.3333 0.6667 0.0801; neighbours 3 W at 2.69 Å
Mo ×3 at 0.6667 0.3333 0.9546; neighbours 6 S at 2.45 Å
W ×3 at 0.3333 0.6667 0.8807; neighbours 6 Te at 2.69 Å, 6 W at 3.35 Å
W ×3 at 0.3333 0.6667 0.0245; neighbours 6 Se at 2.54 Å
W ×3 at 0.6667 0.3333 0.1013; neighbours 6 Te at 2.69 Å, 6 W at 3.35 Å
Se ×3 at 0.6667 0.3333 0.0059; neighbours 3 W at 2.54 Å
Se ×3 at 0.6667 0.3333 0.0430; neighbours 3 W at 2.54 Å
S ×3 at 0.3333 0.6667 0.9715; neighbours 3 Mo at 2.45 Å
S ×3 at 0.3333 0.6667 0.9376; neighbours 3 Mo at 2.45 Å
Volume 287.3 Å³ per formula unit, formation energy -105 kcal/mol

---

### MgMoW2Te2Se2S2
Space group P1 (No. 1), 10 atoms in the conventional cell
Cell: a = 3.311 Å, b = 3.314 Å, c = 33.941 Å, α = 87.48 °, β = 87.28 °, γ = 60.03 °
Mg ×1 at 0.2677 0.2379 0.2332; neighbours 1 S at 2.73 Å
Te ×1 at 0.3410 0.8047 0.5122; neighbours 3 W at 2.69 Å, 2 Te at 3.31 Å
Te ×1 at 0.3021 0.7739 0.6235; neighbours 3 W at 2.68 Å, 2 Te at 3.31 Å
Mo ×1 at 0.3874 0.8547 0.3672; neighbours 6 Se at 2.53 Å
W ×1 at 0.6485 0.5959 0.1081; neighbours 6 S at 2.43 Å
W ×1 at 0.6548 0.1229 0.5679; neighbours 6 Te at 2.68 Å, 6 W at 3.31 Å
Se ×1 at 0.7037 0.1746 0.4160; neighbours 3 Mo at 2.53 Å
Se ×1 at 0.7372 0.2031 0.3180; neighbours 3 Mo at 2.53 Å
S ×1 at 0.3307 0.2746 0.0637; neighbours 3 W at 2.43 Å
S ×1 at 0.2996 0.2502 0.1527; neighbours 3 W at 2.44 Å, 1 Mg at 2.73 Å
Volume 322.1 Å³ per formula unit, formation energy -100 kcal/mol

# Relaxed crystal structures (±3 kJ/mol per atom)

MgMo2W2Te4Se2S2
Space group P1 (No. 1), 13 atoms in the conventional cell
Cell: a = 3.363 Å, b = 3.363 Å, c = 38.803 Å, α = 88.92 °, β = 88.15 °, γ = 60.00 °
Mg ×1; neighbours 1 S at 2.64 Å, 1 Te at 3.14 Å
Te ×1; neighbours 3 W at 2.69 Å
Te ×1; neighbours 3 Mo at 2.69 Å
Te ×1; neighbours 3 Mo at 2.69 Å
Te ×1; neighbours 3 W at 2.69 Å, 1 Mg at 3.14 Å
Mo ×1; neighbours 6 Te at 2.69 Å, 6 Mo at 3.36 Å
Mo ×1; neighbours 6 S at 2.45 Å
W ×1; neighbours 6 Se at 2.54 Å
W ×1; neighbours 6 Te at 2.69 Å, 6 W at 3.36 Å
Se ×1; neighbours 3 W at 2.54 Å
Se ×1; neighbours 3 W at 2.54 Å
S ×1; neighbours 3 Mo at 2.45 Å
S ×1; neighbours 3 Mo at 2.45 Å, 1 Mg at 2.64 Å
Volume 379.9 Å³ per formula unit, formation energy −490 kJ/mol

MgMo2W2Te2Se4S2
Space group P1 (No. 1), 13 atoms in the conventional cell
Cell: a = 3.300 Å, b = 3.300 Å, c = 37.747 Å, α = 89.55 °, β = 89.49 °, γ = 60.00 °
Mg ×1; neighbours 2 Se at 2.81 Å
Te ×1; neighbours 3 W at 2.68 Å, 6 Te at 3.30 Å
Te ×1; neighbours 3 W at 2.69 Å, 6 Te at 3.30 Å
Mo ×1; neighbours 6 Se at 2.52 Å
Mo ×1; neighbours 6 Se at 2.53 Å
W ×1; neighbours 6 S at 2.44 Å
W ×1; neighbours 6 Te at 2.68 Å, 6 W at 3.30 Å
Se ×1; neighbours 3 Mo at 2.53 Å
Se ×1; neighbours 3 Mo at 2.52 Å
Se ×1; neighbours 3 Mo at 2.53 Å, 1 Mg at 2.81 Å
Se ×1; neighbours 3 Mo at 2.53 Å, 1 Mg at 2.82 Å
S ×1; neighbours 3 W at 2.44 Å
S ×1; neighbours 3 W at 2.44 Å
Volume 356.0 Å³ per formula unit, formation energy −649 kJ/mol